# Relaxed crystal structures (computed, from a machine-learned potential, ±0.05 eV per atom)

### Zr4WC5
Space group R-3m (No. 166), 30 atoms in the conventional cell
Cell: a = 3.260 Å, c = 39.878 Å
Zr ×6 at 0.0000 0.0000 0.8977; neighbours 6 C at 2.32–2.33 Å, 3 W at 3.18 Å, 9 Zr at 3.26–3.31 Å
Zr ×6 at 0.3333 0.6667 0.9659; neighbours 6 C at 2.32 Å, 12 Zr at 3.26–3.31 Å
W ×3 at 0.6667 0.3333 0.8333; neighbours 6 C at 2.23 Å, 6 Zr at 3.18 Å, 6 W at 3.26 Å
C ×6 at 0.6667 0.3333 0.7352; neighbours 6 Zr at 2.32 Å
C ×3 at 0.0000 0.0000 0.0000; neighbours 6 Zr at 2.32 Å
C ×6 at 0.0000 0.0000 0.8035; neighbours 3 W at 2.23 Å, 3 Zr at 2.33 Å
Volume 122.3 Å³ per formula unit, formation energy -8.10 eV per formula unit
Same arrangement of atoms: Nb4WC5, Ti4WC5, Zr4MoC5, Ta4WC5

---

### CsBr2F7
Space group P2_1/c (No. 14), 40 atoms in the conventional cell
Cell: a = 7.662 Å, b = 7.973 Å, c = 14.086 Å, β = 122.84 °
Cs ×4 at 0.2606 0.0828 0.6913; neighbours 12 F at 3.00–3.58 Å
Br ×4 at 0.9951 0.0737 0.8781; neighbours 4 F at 1.78–2.11 Å
Br ×4 at 0.5591 0.2790 0.0200; neighbours 3 F at 1.77–1.87 Å
F ×4 at 0.9857 0.8839 0.7998; neighbours 1 Br at 1.85 Å, 2 Cs at 3.10–3.58 Å
F ×4 at 0.9912 0.2649 0.9559; neighbours 1 Br at 1.89 Å, 2 Cs at 3.05–3.18 Å
F ×4 at 0.7428 0.0214 0.8459; neighbours 1 Br at 1.78 Å, 2 Cs at 3.15–3.53 Å
F ×4 at 0.2992 0.1176 0.9177; neighbours 1 Br at 2.11 Å, 1 Cs at 3.05 Å
F ×4 at 0.5832 0.2281 0.1565; neighbours 1 Br at 1.87 Å, 2 Cs at 3.06–3.15 Å
F ×4 at 0.7737 0.4157 0.0952; neighbours 1 Br at 1.77 Å, 1 Cs at 3.21 Å
F ×4 at 0.5451 0.3430 0.8893; neighbours 1 Br at 1.86 Å, 2 Cs at 3.00–3.20 Å
Volume 180.7 Å³ per formula unit, formation energy -13.32 eV per formula unit

---

### Na6LaNb3Si6O24
Space group P1 (No. 1), 120 atoms in the conventional cell
Cell: a = 9.030 Å, b = 9.059 Å, c = 21.903 Å, α = 90.46 °, β = 90.02 °, γ = 119.85 °
Na: neighbours 6 to 8 O at 2.19–2.97 Å
La: neighbours 6 to 9 O at 2.25–3.35 Å
Nb: neighbours 6 O at 1.86–2.08 Å
Si: neighbours 4 O at 1.57–1.69 Å
O: neighbours 1 Si at 1.57–1.69 Å, 0 to 1 La at 2.25–3.35 Å, 0 to 3 Na at 2.19–2.97 Å, 0 to 1 Nb at 1.86–2.08 Å
Volume 518.0 Å³ per formula unit, formation energy -115.58 eV per formula unit

---

### CuSm2TiO6
Space group P2_1/c (No. 14), 20 atoms in the conventional cell
Cell: a = 5.390 Å, b = 5.787 Å, c = 9.161 Å, β = 125.71 °
Sm ×4 at 0.7353 0.9281 0.2500; neighbours 9 O at 2.30–3.22 Å
Ti ×2 at 0.0000 0.5000 0.5000; neighbours 6 O at 1.92–1.98 Å
Cu ×2 at 0.5000 0.5000 0.0000; neighbours 6 O at 1.94–2.22 Å
O ×4 at 0.8485 0.5348 0.2478; neighbours 1 Cu at 1.94 Å, 1 Ti at 1.96 Å, 3 Sm at 2.32–3.22 Å
O ×4 at 0.3455 0.1731 0.0499; neighbours 1 Ti at 1.92 Å, 1 Cu at 2.22 Å, 3 Sm at 2.30–2.59 Å
O ×4 at 0.2290 0.7926 0.5521; neighbours 1 Ti at 1.98 Å, 1 Cu at 2.15 Å, 3 Sm at 2.35–2.60 Å
Volume 116.0 Å³ per formula unit, formation energy -30.99 eV per formula unit